Crystal structures (computed, ±0.7 kcal/mol per atom)

### CeSe2
Space group P1 (No. 1), 18 atoms in the conventional cell
Cell: a = 7.896 Å, b = 8.302 Å, c = 11.078 Å, α = 68.10 °, β = 70.06 °, γ = 83.57 °
Ce ×1 at 0.3580 0.6744 0.4516
Ce ×1 at 0.3148 0.4863 0.8703
Ce ×1 at 0.6979 0.8638 0.6327
Ce ×1 at 0.9044 0.5490 0.3742
Ce ×1 at 0.6052 0.3633 0.1676
Ce ×1 at 0.1938 0.1359 0.5657
Se ×1 at 0.1132 0.7714 0.7057
Se ×1 at 0.5951 0.5591 0.6021
Se ×1 at 0.6425 0.5790 0.8972
Se ×1 at 0.0144 0.4045 0.1387
Se ×1 at 0.5198 0.0186 0.4071
Se ×1 at 0.2727 0.4491 0.3362
Se ×1 at 0.0319 0.8284 0.4239
Se ×1 at 0.1927 0.3603 0.6916
Se ×1 at 0.2772 0.8794 0.8071
Se ×1 at 0.6653 0.6752 0.2174
Se ×1 at 0.2615 0.2066 0.1321
Se ×1 at 0.8392 0.1957 0.5789
Volume 105.6 Å³ per formula unit, formation energy -110 kcal/mol

### CeSe2
Space group Pbcn (No. 60), 36 atoms in the conventional cell
Cell: a = 6.868 Å, b = 6.982 Å, c = 20.012 Å
Ce ×4 at 0.5000 0.6142 0.2500
Ce ×8 at 0.4419 0.2418 0.0733
Se ×8 at 0.7436 0.5020 0.0215
Se ×8 at 0.1843 0.4379 0.1613
Se ×8 at 0.6840 0.2965 0.1821
Volume 80.0 Å³ per formula unit, formation energy -117 kcal/mol

### CeSe2
Space group P1 (No. 1), 12 atoms in the conventional cell
Cell: a = 7.430 Å, b = 7.686 Å, c = 7.723 Å, α = 111.61 °, β = 107.23 °, γ = 107.82 °
Ce ×1 at 0.9061 0.8891 0.5951
Ce ×1 at 0.9958 0.4962 0.8844
Ce ×1 at 0.2872 0.5816 0.4582
Ce ×1 at 0.7211 0.0482 0.0880
Se ×1 at 0.1030 0.2182 0.0396
Se ×1 at 0.4002 0.9753 0.2874
Se ×1 at 0.5085 0.7015 0.1820
Se ×1 at 0.6819 0.6460 0.7540
Se ×1 at 0.8497 0.5205 0.2226
Se ×1 at 0.5903 0.0753 0.6520
Se ×1 at 0.2505 0.8289 0.8273
Se ×1 at 0.0530 0.2391 0.5204
Volume 86.5 Å³ per formula unit, formation energy -123 kcal/mol